## Relaxed crystal structures (computed, machine-learned potential, ±1.2 kcal/mol per atom)

### Na3OsH7
Space group P4_2/mnm (No. 136), 44 atoms in the conventional cell
Cell: a = 9.459 Å, c = 5.228 Å
Na ×8 at 0.7009 0.9671 0.5000; neighbours 9 H at 2.29–2.87 Å
Na ×4 at 0.3833 0.3833 0.5000; neighbours 10 H at 2.17–2.72 Å
H ×8 at 0.6026 0.3974 0.6978; neighbours 1 Os at 1.68 Å, 4 Na at 2.32–2.53 Å
H ×8 at 0.7418 0.2582 0.2020; neighbours 1 Os at 1.65 Å, 3 Na at 2.17–2.30 Å
H ×8 at 0.5684 0.1738 0.5000; neighbours 1 Os at 1.73 Å, 5 Na at 2.32–2.87 Å
H ×4 at 0.8265 0.1735 0.5000; neighbours 1 Os at 1.67 Å, 4 Na at 2.29–2.72 Å
Os ×4 at 0.7016 0.2984 0.5000; neighbours 7 H at 1.65–1.73 Å
Volume 116.9 Å³ per formula unit, formation energy -71 kcal/mol

### Na2PtH4
Space group I4/mmm (No. 139), 14 atoms in the conventional cell
Cell: a = 5.193 Å, c = 6.604 Å
Na ×4 at 0.5000 0.0000 0.7500; neighbours 8 H at 2.48 Å
H ×8 at 0.2233 0.2233 0.0000; neighbours 1 Pt at 1.64 Å, 4 Na at 2.48 Å
Pt ×2 at 0.0000 0.0000 0.0000; neighbours 4 H at 1.64 Å
Volume 89.0 Å³ per formula unit, formation energy -58 kcal/mol

### Rb3NaH4
Space group R3m (No. 160), 24 atoms in the conventional cell
Cell: a = 8.253 Å, c = 10.076 Å
Rb ×9 at 0.6666 0.8333 0.8288; neighbours 6 H at 2.91–2.99 Å
Na ×3 at 0.0000 0.0000 0.4449; neighbours 3 H at 2.24 Å
H ×9 at 0.7114 0.8557 0.3584; neighbours 1 Na at 2.24 Å, 4 Rb at 2.91–2.99 Å
H ×3 at 0.0000 0.0000 0.9956; neighbours 6 Rb at 2.91 Å
Volume 198.3 Å³ per formula unit, formation energy -38 kcal/mol